Relaxed crystal structure (calculated, machine-learned potential, ±0.05 eV per atom)

### HfAgB
Space group F-43m (No. 216), 12 atoms in the conventional cell
Cell: a = 5.983 Å
Hf ×4 at 0.2500 0.2500 0.7500; neighbours 4 Ag at 2.59 Å, 4 B at 2.59 Å, 12 Hf at 4.23 Å
Ag ×4 at 0.0000 0.5000 0.5000; neighbours 4 Hf at 2.59 Å
B ×4 at 0.5000 0.0000 0.0000; neighbours 4 Hf at 2.59 Å
Volume 53.5 Å³ per formula unit, formation energy 2.86 eV per formula unit